Relaxed crystal structures (computed, from a machine-learned potential, ±5 kJ/mol per atom)

### Mg14LaCo
Space group P-6m2 (No. 187), 16 atoms in the conventional cell
Cell: a = 6.463 Å, c = 10.174 Å
La ×1; neighbours 12 Mg at 3.23–3.30 Å
Mg ×3; neighbours 10 Mg at 3.02–3.33 Å, 2 Co at 3.23 Å
Mg ×3; neighbours 10 Mg at 3.06–3.41 Å, 2 La at 3.23 Å
Mg ×6; neighbours 1 Co at 2.95 Å, 10 Mg at 3.02–3.33 Å, 1 La at 3.30 Å
Mg ×2; neighbours 12 Mg at 3.10–3.25 Å
Co ×1; neighbours 12 Mg at 2.95–3.23 Å
Volume 368.0 Å³ per formula unit, formation energy 129 kJ/mol
Same arrangement of atoms: Mg14WCu, Mg14CrCd, CaMg14Fe, LiBaMg14

---

### MgCo2La2O6
Space group P-1 (No. 2), 11 atoms in the conventional cell
Cell: a = 5.287 Å, b = 5.549 Å, c = 5.725 Å, α = 110.14 °, β = 106.95 °, γ = 98.28 °
La ×2; neighbours 7 O at 2.33–3.07 Å
Mg ×1; neighbours 6 O at 2.00–2.12 Å
Co ×1; neighbours 4 O at 1.97–2.08 Å
Co ×1; neighbours 6 O at 2.03–2.30 Å
O ×2; neighbours 1 Mg at 2.00 Å, 2 Co at 2.08 Å, 2 La at 2.41–2.49 Å
O ×2; neighbours 2 Co at 1.97–2.30 Å, 1 Mg at 2.08 Å, 3 La at 2.44–3.07 Å
O ×2; neighbours 1 Co at 2.03 Å, 1 Mg at 2.12 Å, 2 La at 2.33–2.48 Å
Volume 145.1 Å³ per formula unit, formation energy -2654 kJ/mol

---

### MgCoLa4O8
Space group C2/m (No. 12), 28 atoms in the conventional cell
Cell: a = 17.370 Å, b = 5.269 Å, c = 4.616 Å, β = 99.13 °
La ×4; neighbours 9 O at 2.41–2.85 Å
La ×4; neighbours 7 O at 2.32–2.75 Å
Mg ×2; neighbours 6 O at 1.99–2.23 Å
Co ×2; neighbours 6 O at 1.91–2.36 Å
O ×8; neighbours 1 Co at 1.91 Å, 1 Mg at 1.99 Å, 4 La at 2.51–2.85 Å
O ×4; neighbours 1 Mg at 2.23 Å, 1 Co at 2.36 Å, 4 La at 2.44–2.71 Å
O ×4; neighbours 4 La at 2.32–2.75 Å
Volume 208.6 Å³ per formula unit, formation energy -4144 kJ/mol

---

### MgCo2Pb2La2Sb2O12
Space group P1 (No. 1), 21 atoms in the conventional cell
Cell: a = 5.631 Å, b = 5.858 Å, c = 9.119 Å, α = 81.06 °, β = 87.31 °, γ = 86.43 °
La ×1; neighbours 9 O at 2.38–2.99 Å
La ×1; neighbours 8 O at 2.29–3.20 Å
Mg ×1; neighbours 6 O at 2.00–2.53 Å
Co ×1; neighbours 5 O at 2.03–2.19 Å
Co ×1; neighbours 5 O at 1.92–2.13 Å
Sb ×1; neighbours 4 O at 1.97–2.31 Å
Sb ×1; neighbours 6 O at 1.94–2.10 Å
Pb ×1; neighbours 4 O at 2.16–3.08 Å
Pb ×1; neighbours 7 O at 2.33–3.02 Å
O ×1; neighbours 1 Sb at 1.97 Å, 1 Co at 2.13 Å, 1 La at 2.37 Å
O ×1; neighbours 1 Sb at 2.00 Å, 1 Mg at 2.09 Å, 1 La at 2.44 Å, 1 Pb at 2.73 Å
O ×1; neighbours 1 Sb at 1.95 Å, 1 Co at 2.08 Å, 2 La at 2.71–2.99 Å, 1 Pb at 2.72 Å
O ×1; neighbours 1 Co at 2.03 Å, 1 Mg at 2.08 Å, 1 Pb at 2.28 Å, 2 La at 2.43–3.20 Å
O ×1; neighbours 1 Sb at 1.94 Å, 1 Mg at 2.00 Å, 1 La at 2.40 Å, 1 Pb at 2.94 Å
O ×1; neighbours 1 Co at 2.11 Å, 1 Sb at 2.13 Å, 1 La at 2.38 Å, 2 Pb at 2.39–3.08 Å
O ×1; neighbours 1 Sb at 2.10 Å, 1 Mg at 2.16 Å, 1 Co at 2.19 Å, 1 Pb at 2.54 Å, 2 La at 2.66–2.78 Å
O ×1; neighbours 1 Co at 2.13 Å, 1 Pb at 2.21 Å, 1 Sb at 2.31 Å, 1 La at 2.48 Å
O ×1; neighbours 1 Sb at 2.02 Å, 1 Mg at 2.03 Å, 1 Co at 2.18 Å, 2 La at 2.59–3.11 Å
O ×1; neighbours 1 Sb at 1.97 Å, 1 Co at 2.00 Å, 1 Pb at 2.33 Å, 1 La at 2.60 Å
O ×1; neighbours 1 Sb at 1.99 Å, 1 Co at 2.07 Å, 1 Mg at 2.53 Å, 2 La at 2.71–2.90 Å, 1 Pb at 3.02 Å
O ×1; neighbours 1 Co at 1.92 Å, 1 Pb at 2.16 Å, 1 La at 2.29 Å
Volume 296.4 Å³ per formula unit, formation energy -4079 kJ/mol